# Relaxed crystal structures (calculated, ±0.7 kcal/mol per atom)

### CrCl2O2
Space group P2_1 (No. 4), 10 atoms in the conventional cell
Cell: a = 6.307 Å, b = 4.898 Å, c = 7.099 Å, β = 106.92 °
Cr ×2 at 0.8396 0.8239 0.2282; neighbours 2 O at 1.57 Å, 2 Cl at 2.11 Å
Cl ×2 at 0.6392 0.9565 0.4026; neighbours 1 Cr at 2.11 Å
Cl ×2 at 0.7148 0.9464 0.9298; neighbours 1 Cr at 2.12 Å
O ×2 at 0.0803 0.9413 0.3157; neighbours 1 Cr at 1.57 Å
O ×2 at 0.8527 0.5030 0.2373; neighbours 1 Cr at 1.57 Å
Volume 104.9 Å³ per formula unit, formation energy -138 kcal/mol

---

### Na3AlSiTe4
Space group P1 (No. 1), 9 atoms in the conventional cell
Cell: a = 4.202 Å, b = 8.025 Å, c = 8.675 Å, α = 102.20 °, β = 102.90 °, γ = 91.25 °
Na ×1 at 0.8909 0.4918 0.8747; neighbours 5 Te at 3.05–3.76 Å, 1 Na at 3.85 Å
Na ×1 at 0.9529 0.0372 0.9507; neighbours 5 Te at 3.02–3.25 Å, 3 Na at 3.41–3.85 Å, 2 Al at 3.45–3.47 Å
Na ×1 at 0.5850 0.9553 0.2422; neighbours 5 Te at 2.99–3.31 Å, 2 Na at 3.41 Å
Al ×1 at 0.2923 0.9195 0.6196; neighbours 4 Te at 2.57–2.69 Å, 2 Na at 3.45–3.47 Å
Si ×1 at 0.1574 0.4130 0.3609; neighbours 3 Te at 2.59–2.79 Å
Te ×1 at 0.3949 0.7628 0.8533; neighbours 1 Al at 2.57 Å, 5 Na at 3.02–3.31 Å
Te ×1 at 0.8011 0.1298 0.6216; neighbours 2 Al at 2.69 Å, 3 Na at 3.04–3.21 Å
Te ×1 at 0.5599 0.3146 0.1470; neighbours 2 Si at 2.75–2.79 Å, 5 Na at 3.16–3.76 Å
Te ×1 at 0.1157 0.7261 0.3299; neighbours 1 Si at 2.59 Å, 1 Al at 2.60 Å, 2 Na at 2.99 Å
Volume 277.9 Å³ per formula unit, formation energy -126 kcal/mol

---

### Al
Space group P1 (No. 1), 100 atoms in the conventional cell
Cell: a = 11.633 Å, b = 11.819 Å, c = 12.517 Å, α = 82.54 °, β = 86.73 °, γ = 87.52 °
Al: neighbours 7 to 11 Al at 2.63–3.02 Å
Volume 17.0 Å³ per formula unit, formation energy 2 kcal/mol